## Relaxed crystal structures (calculated, ±0.05 eV per atom)

KLu
Space group P-6m2 (No. 187), 2 atoms in the conventional cell
Cell: a = 3.589 Å, c = 7.052 Å
K ×1 at 0.0000 0.0000 0.0000; neighbours 6 K at 3.59 Å, 6 Lu at 4.09 Å
Lu ×1 at 0.6667 0.3333 0.5000; neighbours 6 Lu at 3.59 Å, 6 K at 4.09 Å
Volume 78.7 Å³ per formula unit, formation energy 1.17 eV per formula unit

KMg6La
Space group Pm (No. 6), 16 atoms in the conventional cell
Cell: a = 7.628 Å, b = 4.835 Å, c = 12.539 Å, β = 95.24 °
K ×1 at 0.9200 0.0000 0.7766; neighbours 11 Mg at 3.44–3.66 Å, 3 La at 3.50–4.80 Å, 2 K at 4.84 Å
K ×1 at 0.4189 0.0000 0.2771; neighbours 11 Mg at 3.45–3.65 Å, 3 La at 3.50–4.81 Å, 2 K at 4.84 Å
La ×1 at 0.0310 0.0000 0.4061; neighbours 11 Mg at 3.33–3.52 Å, 3 K at 3.50–4.80 Å, 2 La at 4.84 Å
La ×1 at 0.5321 0.0000 0.9062; neighbours 11 Mg at 3.33–3.52 Å, 3 K at 3.50–4.81 Å, 2 La at 4.84 Å
Mg ×1 at 0.3007 0.0000 0.6498; neighbours 5 Mg at 3.10–3.21 Å, 1 K at 3.44 Å, 2 La at 3.52 Å
Mg ×1 at 0.6435 0.0000 0.5351; neighbours 9 Mg at 3.10–3.43 Å, 1 La at 3.50 Å, 2 K at 3.52 Å
Mg ×1 at 0.3417 0.5000 0.4861; neighbours 6 Mg at 3.17–3.36 Å, 2 La at 3.47 Å, 2 K at 3.65 Å
Mg ×1 at 0.7350 0.5000 0.3540; neighbours 4 Mg at 3.14–3.43 Å, 2 La at 3.33 Å, 2 K at 3.49 Å
Mg ×1 at 0.9554 0.5000 0.5785; neighbours 4 Mg at 3.14–3.40 Å, 2 La at 3.33 Å, 2 K at 3.49 Å
Mg ×1 at 0.0682 0.5000 0.2106; neighbours 6 Mg at 3.16–3.35 Å, 2 La at 3.47 Å, 2 K at 3.65 Å
Mg ×1 at 0.8013 0.0000 0.1498; neighbours 5 Mg at 3.10–3.21 Å, 1 K at 3.45 Å, 2 La at 3.52 Å
Mg ×1 at 0.1448 0.0000 0.0353; neighbours 9 Mg at 3.10–3.43 Å, 1 La at 3.50 Å, 2 K at 3.52 Å
Mg ×1 at 0.8434 0.5000 0.9858; neighbours 7 Mg at 3.16–3.52 Å, 2 La at 3.47 Å, 2 K at 3.65 Å
Mg ×1 at 0.2357 0.5000 0.8576; neighbours 5 Mg at 3.14–3.52 Å, 2 La at 3.33 Å, 2 K at 3.50 Å
Mg ×1 at 0.4614 0.5000 0.0803; neighbours 4 Mg at 3.14–3.43 Å, 2 La at 3.33 Å, 2 K at 3.49 Å
Mg ×1 at 0.5667 0.5000 0.7111; neighbours 6 Mg at 3.17–3.36 Å, 2 La at 3.47 Å, 2 K at 3.66 Å
Volume 230.3 Å³ per formula unit, formation energy 0.89 eV per formula unit

RbW3O9
Space group P6_3cm (No. 185), 26 atoms in the conventional cell
Cell: a = 7.387 Å, c = 7.569 Å
Rb ×2 at 0.0000 0.0000 0.9939; neighbours 18 O at 3.28–3.69 Å
W ×6 at 0.0000 0.4785 0.2422; neighbours 6 O at 1.83–2.01 Å
O ×12 at 0.4198 0.2137 0.2427; neighbours 2 W at 1.83–2.01 Å, 2 Rb at 3.28 Å
O ×6 at 0.5000 0.5000 0.4922; neighbours 2 W at 1.90 Å, 2 Rb at 3.69 Å
Volume 178.8 Å³ per formula unit, formation energy −29.57 eV per formula unit

Cr4Cu3Te8
Space group Imm2 (No. 44), 30 atoms in the conventional cell
Cell: a = 7.966 Å, b = 7.984 Å, c = 11.152 Å
Cr ×4 at 0.2560 0.0000 0.2546; neighbours 1 Cu at 2.66 Å, 6 Te at 2.71–2.87 Å
Cr ×4 at 0.0000 0.7600 0.5051; neighbours 6 Te at 2.70–2.72 Å
Cu ×2 at 0.5000 0.5000 0.3742; neighbours 1 Cu at 2.54 Å, 4 Te at 2.55–2.62 Å
Cu ×2 at 0.0000 0.0000 0.1021; neighbours 4 Te at 2.51–2.60 Å, 1 Cu at 2.54 Å, 2 Cr at 2.66 Å
Cu ×2 at 0.5000 0.0000 0.6285; neighbours 4 Te at 2.55 Å
Te ×4 at 0.0000 0.7353 0.7462; neighbours 1 Cu at 2.55 Å, 3 Cr at 2.70 Å
Te ×4 at 0.2207 0.5000 0.4979; neighbours 2 Cu at 2.51–2.62 Å, 3 Cr at 2.72–2.87 Å
Te ×4 at 0.2378 0.0000 0.4968; neighbours 1 Cu at 2.55 Å, 3 Cr at 2.70 Å
Te ×4 at 0.5000 0.7392 0.7608; neighbours 2 Cu at 2.55–2.60 Å, 3 Cr at 2.72–2.79 Å
Volume 354.7 Å³ per formula unit, formation energy −4.71 eV per formula unit

KAgF3
Space group Pnma (No. 62), 20 atoms in the conventional cell
Cell: a = 6.465 Å, b = 8.161 Å, c = 6.022 Å
K ×4 at 0.0650 0.2500 0.0124; neighbours 8 F at 2.63–2.88 Å
Ag ×4 at 0.0000 0.0000 0.5000; neighbours 6 F at 2.04–2.52 Å
F ×4 at 0.4746 0.2500 0.9159; neighbours 2 Ag at 2.11 Å, 2 K at 2.64–2.71 Å
F ×8 at 0.3254 0.4593 0.2761; neighbours 2 Ag at 2.04–2.52 Å, 3 K at 2.63–2.88 Å
Volume 79.4 Å³ per formula unit, formation energy −9.56 eV per formula unit

Ce3S4
Space group I-43d (No. 220), 28 atoms in the conventional cell
Cell: a = 8.541 Å
Ce ×12 at 0.7500 0.3750 0.5000; neighbours 8 S at 2.89–3.03 Å
S ×16 at 0.0757 0.5757 0.9243; neighbours 6 Ce at 2.89–3.03 Å
Volume 155.8 Å³ per formula unit, formation energy −16.98 eV per formula unit

Tl2Ba2Zn2Mn3O10
Space group Cm (No. 8), 38 atoms in the conventional cell
Cell: a = 38.474 Å, b = 3.919 Å, c = 3.536 Å, β = 91.04 °
Ba ×2 at 0.1459 0.0000 0.1885; neighbours 9 O at 2.70–3.42 Å
Ba ×2 at 0.3426 0.5000 0.7567; neighbours 7 O at 2.71–3.51 Å
Mn ×2 at 0.4097 0.0000 0.3816; neighbours 5 O at 1.87–2.21 Å
Mn ×2 at 0.0798 0.5000 0.6844; neighbours 5 O at 1.89–2.36 Å
Mn ×2 at 0.4978 0.0000 0.8130; neighbours 5 O at 1.97–2.22 Å
Tl ×2 at 0.2163 0.5000 0.7490; neighbours 6 O at 2.05–2.91 Å
Tl ×2 at 0.2770 0.0000 0.2281; neighbours 5 O at 2.28–2.84 Å
Zn ×2 at 0.4443 0.5000 0.9075; neighbours 5 O at 1.97–2.15 Å
Zn ×2 at 0.0403 0.0000 0.2218; neighbours 5 O at 2.06–2.20 Å
O ×2 at 0.4138 0.5000 0.3918; neighbours 2 Mn at 1.97 Å, 2 Zn at 2.09–2.15 Å, 2 Ba at 3.05–3.51 Å
O ×2 at 0.3624 0.0000 0.2458; neighbours 1 Mn at 1.87 Å, 4 Ba at 2.71–2.78 Å
O ×2 at 0.4404 0.0000 0.8596; neighbours 2 Zn at 1.97 Å, 3 Mn at 2.05–2.22 Å
O ×2 at 0.2686 0.5000 0.6515; neighbours 5 Tl at 2.05–2.84 Å, 1 Ba at 2.86 Å
O ×2 at 0.0272 0.5000 0.3328; neighbours 3 Mn at 2.06–2.36 Å, 2 Zn at 2.06 Å
O ×2 at 0.0977 0.5000 0.1849; neighbours 2 Mn at 1.89–1.91 Å, 2 Ba at 2.70 Å
O ×2 at 0.1633 0.5000 0.6858; neighbours 1 Tl at 2.05 Å, 4 Ba at 2.71–2.74 Å
O ×2 at 0.0720 0.0000 0.7107; neighbours 2 Mn at 1.99 Å, 2 Zn at 2.10–2.20 Å, 2 Ba at 3.28–3.42 Å
O ×2 at 0.2181 0.0000 0.1423; neighbours 5 Tl at 2.28–2.91 Å, 1 Ba at 2.78 Å
O ×2 at 0.4956 0.5000 0.8541; neighbours 2 Mn at 1.97 Å, 2 Zn at 1.99–2.14 Å
Volume 266.6 Å³ per formula unit, formation energy −34.76 eV per formula unit

ZnH10C4N6Cl2O4
Space group P2_1/c (No. 14), 54 atoms in the conventional cell
Cell: a = 8.053 Å, b = 7.279 Å, c = 11.487 Å, β = 126.18 °
Zn ×2 at 0.5000 0.5000 0.0000; neighbours 4 O at 2.03–2.06 Å, 2 Cl at 2.51 Å
H ×4 at 0.8277 0.1485 0.3000; neighbours 1 N at 1.01 Å
H ×4 at 0.9082 0.9294 0.2969; neighbours 1 N at 1.01 Å
H ×4 at 0.6015 0.4016 0.4721; neighbours 1 N at 1.01 Å
H ×4 at 0.7285 0.4284 0.3909; neighbours 1 N at 1.01 Å
H ×4 at 0.7911 0.6884 0.3446; neighbours 1 N at 1.02 Å
C ×4 at 0.7340 0.9529 0.3748; neighbours 1 O at 1.24 Å, 2 N at 1.33–1.38 Å
C ×4 at 0.6568 0.6636 0.4477; neighbours 1 O at 1.25 Å, 2 N at 1.32–1.38 Å
N ×4 at 0.7383 0.7647 0.3911; neighbours 1 H at 1.02 Å, 2 C at 1.38 Å
N ×4 at 0.8290 0.0121 0.3188; neighbours 2 H at 1.01 Å, 1 C at 1.33 Å
N ×4 at 0.6698 0.4834 0.4403; neighbours 2 H at 1.01 Å, 1 C at 1.32 Å
Cl ×4 at 0.8330 0.4465 0.2434; neighbours 1 Zn at 2.51 Å
O ×4 at 0.6483 0.0611 0.4077; neighbours 1 C at 1.24 Å, 1 Zn at 2.06 Å
O ×4 at 0.5773 0.7336 0.5034; neighbours 1 C at 1.25 Å, 1 Zn at 2.03 Å
Volume 271.8 Å³ per formula unit, formation energy −18.39 eV per formula unit